Polymorphs of LiEuTcO3 (computed, from a machine-learned potential, ±0.9 kcal/mol)

A) Pm, 82.5 Å³ per formula unit, energy above the lowest 0.0 kcal/mol
   Li: 5 O at 1.90–2.12 Å
   Eu: 3 O at 2.18–2.47 Å
   Tc: 4 O at 1.89–1.96 Å
   O: 1 Li at 1.90 Å, 2 Eu at 2.18 Å
   O: 2 Tc at 1.95 Å, 2 Li at 2.05 Å, 1 Eu at 2.47 Å
   O: 2 Tc at 1.89 Å, 2 Li at 2.05–2.12 Å

B) R3m, 70.4 Å³ per formula unit, energy above the lowest 2.6 kcal/mol
   Li: 3 O at 1.82 Å
   Eu: 9 O at 2.44–2.87 Å
   Tc: 6 O at 2.06–2.11 Å
   O: 1 Li at 1.82 Å, 2 Tc at 2.06–2.11 Å, 3 Eu at 2.44–2.87 Å

Polymorphs of LiEuYO2 (±7 meV/atom)

1) Cm, 93.5 Å³ per formula unit, energy above the lowest 0 meV/atom; a = 6.056 Å, b = 3.498 Å, c = 9.063 Å, β = 103.1 °
   Li (0.463, 0.000, 0.757): 1 O at 1.84 Å
   Eu (0.742, 0.500, 0.101): 3 O at 2.66 Å
   Y (0.023, 0.000, 0.441): 6 O at 2.23–2.39 Å
   O (0.393, 0.000, 0.549): 1 Li at 1.84 Å, 3 Y at 2.23 Å
   O (0.141, 0.500, 0.297): 3 Y at 2.39 Å, 3 Eu at 2.66 Å
2) I-4m2, 108.0 Å³ per formula unit, energy above the lowest 87 meV/atom; a = 4.180 Å, c = 12.364 Å
   Li (0.500, 0.500, 0.500): 4 O at 2.18 Å
   Eu (0.000, 0.500, 0.250): 2 O at 2.46 Å
   Y (0.000, 0.000, 0.500): 4 O at 2.18 Å
   O (0.500, 0.000, 0.551): 2 Li at 2.18 Å, 2 Y at 2.18 Å, 1 Eu at 2.46 Å
3) Cm, 89.3 Å³ per formula unit, energy above the lowest 70 meV/atom; a = 6.049 Å, b = 3.374 Å, c = 8.759 Å, β = 93.1 °
   Li (0.281, 0.000, 0.227): 2 O at 2.29 Å
   Eu (0.420, 0.500, 0.867): 3 O at 2.67–2.74 Å
   Y (0.065, 0.500, 0.521): 6 O at 2.27–2.35 Å
   O (0.242, 0.000, 0.659): 3 Y at 2.30–2.35 Å, 3 Eu at 2.67–2.74 Å
   O (0.382, 0.500, 0.393): 3 Y at 2.27 Å, 2 Li at 2.29 Å

Polymorphs of LiF (±1.3 kJ/mol)

1) Fm-3m, 15.7 Å³ per formula unit, energy above the lowest 0.0 kJ/mol; a = 3.971 Å
   Li (0.500, 0.000, 0.500): 6 F at 1.99 Å
   F (0.000, 0.500, 0.000): 6 Li at 1.99 Å

2) P6_3mc, 19.5 Å³ per formula unit, energy above the lowest 4.1 kJ/mol; a = 3.066 Å, c = 4.784 Å
   Li (0.333, 0.667, 0.382): 4 F at 1.85 Å
   F (0.333, 0.667, 0.993): 4 Li at 1.85 Å

Polymorphs of LiFe2B2O6 (±1.7 kcal/mol)

1) Cc, 114.7 Å³ per formula unit, relative energy 1.0 kcal/mol; a = 5.175 Å, b = 9.004 Å, c = 9.842 Å, β = 90.1 °
   Li: 4 O at 1.85–2.06 Å
   Fe: 5 O at 1.87–2.12 Å
   B: 3 O at 1.35–1.40 Å
   O: 1 B at 1.35–1.40 Å, 1 to 2 Fe at 1.87–2.12 Å, 0 to 1 Li at 1.85–2.06 Å
2) P1, 113.6 Å³ per formula unit, relative energy 4.1 kcal/mol; a = 5.146 Å, b = 8.869 Å, c = 11.147 Å, α = 113.1 °, β = 102.7 °, γ = 90.0 °
   Li: 4 O at 1.86–2.19 Å
   Fe: 5 O at 1.82–2.38 Å
   B: 3 O at 1.34–1.41 Å
   O: 1 B at 1.34–1.41 Å, 1 to 2 Fe at 1.82–2.38 Å, 0 to 2 Li at 1.86–2.19 Å
3) P1, 113.7 Å³ per formula unit, relative energy 3.6 kcal/mol; a = 5.204 Å, b = 8.904 Å, c = 9.815 Å, α = 89.5 °, β = 89.0 °, γ = 89.8 °
   Li: 4 to 5 O at 1.88–2.31 Å
   Fe: 5 O at 1.82–2.23 Å
   B: 3 O at 1.34–1.41 Å
   O: 1 B at 1.34–1.41 Å, 1 to 2 Fe at 1.82–2.23 Å, 0 to 2 Li at 1.88–2.31 Å
4) P1, 114.1 Å³ per formula unit, relative energy 2.6 kcal/mol; a = 5.161 Å, b = 8.917 Å, c = 11.161 Å, α = 113.5 °, β = 103.1 °, γ = 90.1 °
   Li: 4 O at 1.83–2.09 Å
   Fe: 5 O at 1.86–2.35 Å
   B: 3 O at 1.35–1.40 Å
   O: 1 B at 1.35–1.40 Å, 0 to 1 Li at 1.83–2.09 Å, 1 to 2 Fe at 1.86–2.35 Å
5) P2_1/c, 115.1 Å³ per formula unit, relative energy 0.3 kcal/mol; a = 5.150 Å, b = 8.955 Å, c = 11.154 Å, β = 116.5 °
   Li: 5 O at 1.91–2.37 Å
   Fe: 5 O at 1.87–2.16 Å
   B: 3 O at 1.36–1.39 Å
   O: 1 B at 1.36–1.39 Å, 1 to 2 Fe at 1.87–2.16 Å, 0 to 2 Li at 1.91–2.37 Å
6) P-1, 115.2 Å³ per formula unit, relative energy 0.0 kcal/mol; a = 5.136 Å, b = 5.165 Å, c = 9.957 Å, α = 90.1 °, β = 91.2 °, γ = 119.3 °
   Li: 4 O at 1.88–2.00 Å
   Fe: 5 O at 1.87–2.15 Å
   B: 3 O at 1.35–1.40 Å
   O: 1 B at 1.35–1.40 Å, 1 to 2 Fe at 1.87–2.15 Å, 0 to 1 Li at 1.88–2.00 Å

Polymorphs of LiFe2Cl2O2 (±1.1 kcal/mol)

a) Pmm2, 108.1 Å³ per formula unit, energy above the lowest 0.0 kcal/mol; a = 3.418 Å, b = 3.827 Å, c = 8.261 Å
   Li: 4 Cl at 2.32 Å
   Fe: 4 O at 1.92–2.20 Å, 2 Cl at 2.54–2.59 Å
   Cl: 2 Li at 2.32 Å, 2 Fe at 2.54–2.59 Å
   O: 4 Fe at 1.92–2.20 Å

b) P2/c, 107.2 Å³ per formula unit, energy above the lowest 1.7 kcal/mol; a = 5.143 Å, b = 24.033 Å, c = 5.242 Å, β = 96.8 °
   Li: 4 Cl at 2.24–2.39 Å
   Fe: 4 O at 1.95–2.25 Å, 2 Cl at 2.55–2.58 Å
   Cl: 2 Li at 2.24–2.39 Å, 2 Fe at 2.55–2.58 Å
   O: 4 Fe at 1.95–2.25 Å

Polymorphs of LiFe2F5 (±1.2 kcal/mol)

A) P2_1/c, 89.6 Å³ per formula unit, relative energy 7.1 kcal/mol
   Li: 5 F at 1.86–2.17 Å
   Fe: 7 F at 2.01–2.38 Å
   F: 0 to 2 Li at 1.86–2.17 Å, 2 to 4 Fe at 2.01–2.38 Å

B) C2/c, 79.4 Å³ per formula unit, relative energy 7.1 kcal/mol
   Li: 6 F at 1.99–2.02 Å
   Fe: 7 F at 1.99–2.35 Å
   F: 0 to 2 Li at 1.99–2.02 Å, 2 to 4 Fe at 1.99–2.35 Å

C) P2_1, 90.0 Å³ per formula unit, relative energy 0.0 kcal/mol
   Li: 6 F at 1.87–2.29 Å
   Fe: 6 F at 1.99–2.12 Å
   F: 2 to 3 Fe at 1.99–2.12 Å, 0 to 2 Li at 1.87–2.29 Å

D) P1, 95.3 Å³ per formula unit, relative energy 3.1 kcal/mol
   Li: 4 F at 1.77–2.02 Å
   Fe: 6 F at 1.94–2.15 Å
   F: 0 to 2 Li at 1.77–2.02 Å, 2 to 3 Fe at 1.94–2.15 Å